Crystal structure (calculated, from a machine-learned potential, ±0.7 kcal/mol per atom)

### Na4MgCr2O8
Space group Amm2 (No. 38), 30 atoms in the conventional cell
Cell: a = 7.176 Å, b = 5.771 Å, c = 9.918 Å
Na ×2 at 0.0000 0.0000 0.1988; neighbours 4 O at 2.27–2.40 Å
Na ×2 at 0.5000 0.0000 0.7989; neighbours 4 O at 2.29–2.54 Å
Na ×4 at 0.2777 0.0000 0.4407; neighbours 5 O at 2.29–2.53 Å
Mg ×2 at 0.0000 0.0000 0.6390; neighbours 4 O at 1.92–1.96 Å
Cr ×2 at 0.0000 0.0000 0.9076; neighbours 4 O at 1.77 Å
Cr ×2 at 0.5000 0.0000 0.1137; neighbours 4 O at 1.64–1.66 Å
O ×4 at 0.6837 0.0000 0.2120; neighbours 1 Cr at 1.64 Å, 2 Na at 2.27 Å
O ×4 at 0.1817 0.0000 0.7865; neighbours 1 Cr at 1.77 Å, 1 Mg at 1.96 Å, 1 Na at 2.29 Å
O ×4 at 0.0000 0.7554 0.5077; neighbours 1 Cr at 1.78 Å, 1 Mg at 1.92 Å, 3 Na at 2.40–2.53 Å
O ×4 at 0.5000 0.2665 0.5158; neighbours 1 Cr at 1.66 Å, 3 Na at 2.34–2.54 Å
Volume 205.4 Å³ per formula unit, formation energy -694 kcal/mol